Crystal structures (calculated, ±0.03 eV per atom)

TaNbTe4
Space group P1 (No. 1), 18 atoms in the conventional cell
Cell: a = 7.218 Å, b = 7.590 Å, c = 9.803 Å, α = 111.77 °, β = 100.61 °, γ = 103.75 °
Ta ×1 at 0.3260 0.0129 0.2910; neighbours 6 Te at 2.66–2.89 Å, 2 Ta at 3.31 Å, 2 Nb at 3.61 Å
Ta ×1 at 0.9992 0.0000 0.9988; neighbours 6 Te at 2.81–2.86 Å, 3 Nb at 3.28–3.30 Å, 3 Ta at 3.31–3.62 Å
Ta ×1 at 0.5003 0.0000 0.9991; neighbours 6 Te at 2.81–2.86 Å, 3 Nb at 3.28 Å, 3 Ta at 3.31–3.62 Å
Nb ×1 at 0.1745 0.9873 0.7103; neighbours 6 Te at 2.67–2.90 Å, 2 Ta at 3.28 Å, 2 Nb at 3.61 Å
Nb ×1 at 0.6744 0.9874 0.7103; neighbours 6 Te at 2.67–2.90 Å, 2 Ta at 3.28 Å, 2 Nb at 3.61 Å
Nb ×1 at 0.8253 0.0120 0.2894; neighbours 6 Te at 2.66–2.90 Å, 4 Ta at 3.30–3.61 Å
Te ×1 at 0.8207 0.2898 0.9932; neighbours 1 Nb at 2.67 Å, 2 Ta at 2.81 Å
Te ×1 at 0.3207 0.2894 0.9929; neighbours 1 Nb at 2.67 Å, 2 Ta at 2.82 Å
Te ×1 at 0.1800 0.7117 0.0085; neighbours 3 Ta at 2.66–2.82 Å
Te ×1 at 0.6794 0.7109 0.0067; neighbours 1 Nb at 2.66 Å, 2 Ta at 2.82 Å
Te ×1 at 0.6528 0.3015 0.3106; neighbours 2 Ta at 2.73–2.86 Å, 1 Nb at 2.74 Å
Te ×1 at 0.1533 0.3015 0.3105; neighbours 2 Ta at 2.73–2.86 Å, 1 Nb at 2.74 Å
Te ×1 at 0.3464 0.6972 0.6893; neighbours 2 Nb at 2.74 Å, 1 Ta at 2.85 Å
Te ×1 at 0.8467 0.6971 0.6891; neighbours 2 Nb at 2.74 Å, 1 Ta at 2.85 Å
Te ×1 at 0.4601 0.2171 0.6233; neighbours 2 Nb at 2.84 Å, 1 Ta at 2.89 Å
Te ×1 at 0.9599 0.2166 0.6230; neighbours 3 Nb at 2.84–2.90 Å
Te ×1 at 0.5401 0.7838 0.3769; neighbours 1 Ta at 2.83 Å, 2 Nb at 2.83–2.90 Å
Te ×1 at 0.0402 0.7838 0.3769; neighbours 1 Ta at 2.83 Å, 2 Nb at 2.83–2.90 Å
Volume 154.0 Å³ per formula unit, formation energy -3.06 eV per formula unit

Na2ZnSn3P4S2O24
Space group P1 (No. 1), 108 atoms in the conventional cell
Cell: a = 8.444 Å, b = 8.448 Å, c = 22.364 Å, α = 89.75 °, β = 89.70 °, γ = 60.04 °
Na: neighbours 6 to 7 O at 2.32–3.05 Å
Zn: neighbours 5 to 6 O at 1.94–2.28 Å
Sn: neighbours 6 O at 1.95–2.15 Å
P: neighbours 4 O at 1.48–1.56 Å
S: neighbours 4 O at 1.43–1.51 Å
O: neighbours 0 to 1 S at 1.43–1.51 Å, 0 to 1 Sn at 1.95–2.15 Å, 0 to 1 P at 1.48–1.56 Å, 0 to 1 Zn at 1.94–2.28 Å, 0 to 1 Na at 2.32–3.05 Å
Volume 460.7 Å³ per formula unit, formation energy -77.63 eV per formula unit

Nd4AlSi5N7O7
Space group P1 (No. 1), 72 atoms in the conventional cell
Cell: a = 6.747 Å, b = 6.776 Å, c = 20.856 Å, α = 92.80 °, β = 92.10 °, γ = 93.55 °
Nd: neighbours 2 to 6 N at 2.04–3.40 Å, 1 to 5 O at 2.13–3.33 Å
Al: neighbours 2 to 4 O at 1.75–1.92 Å, 1 to 2 N at 1.83–1.87 Å
Si: neighbours 1 to 5 O at 1.62–2.00 Å, 0 to 3 N at 1.69–1.97 Å, 0 to 2 Si at 2.30–2.52 Å
N: neighbours 0 to 2 Si at 1.69–1.97 Å, 2 to 4 Nd at 2.04–3.40 Å, 0 to 1 N at 1.47–1.54 Å, 0 to 1 Al at 1.83–1.87 Å
O: neighbours 1 to 3 Nd at 2.13–3.33 Å, 0 to 2 Si at 1.62–2.00 Å, 0 to 1 Al at 1.75–1.92 Å
Volume 316.6 Å³ per formula unit, formation energy -47.14 eV per formula unit